## Relaxed crystal structures (computed, ±0.7 kcal/mol per atom)

### HfZrO4
Space group Cmmm (No. 65), 12 atoms in the conventional cell
Cell: a = 6.830 Å, b = 6.843 Å, c = 3.234 Å
Hf ×2; neighbours 6 O at 2.08 Å
Zr ×2; neighbours 6 O at 2.09 Å
O ×4; neighbours 1 Hf at 2.08 Å, 2 Zr at 2.09 Å
O ×4; neighbours 2 Hf at 2.09 Å, 1 Zr at 2.10 Å
Volume 75.6 Å³ per formula unit, formation energy -523 kcal/mol

---

### CsK2PdF5
Space group P4/mbm (No. 127), 18 atoms in the conventional cell
Cell: a = 7.256 Å, c = 6.186 Å
Cs ×2; neighbours 10 F at 3.09–3.16 Å
K ×4; neighbours 8 F at 2.60–2.82 Å
Pd ×2; neighbours 4 F at 1.95 Å
F ×8; neighbours 1 Pd at 1.95 Å, 3 K at 2.60–2.82 Å, 2 Cs at 3.16 Å
F ×2; neighbours 4 K at 2.68 Å, 2 Cs at 3.09 Å
Volume 162.8 Å³ per formula unit, formation energy -517 kcal/mol

---

### ZnS
Space group P1 (No. 1), 100 atoms in the conventional cell
Cell: a = 12.507 Å, b = 12.658 Å, c = 13.232 Å, α = 84.59 °, β = 82.83 °, γ = 81.81 °
Zn: neighbours 0 to 5 S at 2.23–2.75 Å, 0 to 1 Zn at 2.46 Å
S: neighbours 1 to 5 Zn at 2.23–2.75 Å, 0 to 1 S at 2.08–2.12 Å
Volume 41.0 Å³ per formula unit, formation energy -28 kcal/mol

---

### CaCuMn2V4O12
Space group C2/m (No. 12), 40 atoms in the conventional cell
Cell: a = 10.246 Å, b = 7.483 Å, c = 7.225 Å, β = 134.39 °
Ca ×2; neighbours 12 O at 2.54–2.68 Å
Mn ×2; neighbours 4 O at 1.93 Å
Mn ×2; neighbours 8 O at 2.08–2.65 Å
V ×4; neighbours 6 O at 1.84–1.98 Å
V ×4; neighbours 6 O at 1.90–1.98 Å
Cu ×2; neighbours 4 O at 1.96 Å
O ×8; neighbours 2 V at 1.84–1.94 Å, 1 Mn at 2.08 Å, 1 Ca at 2.54 Å
O ×8; neighbours 2 V at 1.90–1.98 Å, 1 Cu at 1.96 Å, 1 Ca at 2.58 Å
O ×4; neighbours 2 Mn at 1.93–2.64 Å, 2 V at 1.98 Å, 1 Ca at 2.68 Å
O ×4; neighbours 2 Mn at 1.93–2.65 Å, 2 V at 1.98 Å, 1 Ca at 2.64 Å
Volume 197.9 Å³ per formula unit, formation energy -1097 kcal/mol

* * *

## Relaxed crystal structures (±1.2 kcal/mol per atom)

### CsTmBr3
Space group P4/mbm (No. 127), 10 atoms in the conventional cell
Cell: a = 7.935 Å, c = 5.800 Å
Cs ×2; neighbours 12 Br at 3.65–4.47 Å
Tm ×2; neighbours 6 Br at 2.87–2.90 Å
Br ×4; neighbours 2 Tm at 2.87 Å, 4 Cs at 3.65–4.47 Å
Br ×2; neighbours 2 Tm at 2.90 Å, 4 Cs at 3.97 Å
Volume 182.6 Å³ per formula unit, formation energy -244 kcal/mol

---

### Ag2Ba2MgCuF14
Space group C2/c (No. 15), 80 atoms in the conventional cell
Cell: a = 13.992 Å, b = 5.212 Å, c = 14.684 Å, β = 90.50 °
Ba ×8; neighbours 12 F at 2.64–3.47 Å
Mg ×4; neighbours 6 F at 2.01–2.13 Å
Cu ×4; neighbours 6 F at 1.90–2.32 Å
Ag ×8; neighbours 6 F at 2.01–2.08 Å
F ×8; neighbours 1 Ag at 2.05 Å, 1 Mg at 2.08 Å, 1 Ba at 2.74 Å
F ×8; neighbours 1 Ag at 2.04 Å, 1 Cu at 2.32 Å, 2 Ba at 2.75–2.80 Å
F ×8; neighbours 1 Ag at 2.01 Å, 3 Ba at 2.67–3.38 Å
F ×8; neighbours 1 Cu at 1.90 Å, 1 Mg at 2.13 Å, 1 Ba at 2.65 Å
F ×8; neighbours 1 Ag at 2.03 Å, 2 Ba at 2.64–2.76 Å
F ×8; neighbours 1 Mg at 2.01 Å, 1 Ag at 2.06 Å, 2 Ba at 2.88–3.47 Å
F ×8; neighbours 1 Cu at 1.91 Å, 1 Ag at 2.08 Å, 1 Ba at 2.80 Å
Volume 267.7 Å³ per formula unit, formation energy -1132 kcal/mol

---

### K2Na2MgPr2Nb2O10
Space group Cm (No. 8), 38 atoms in the conventional cell
Cell: a = 8.103 Å, b = 8.513 Å, c = 8.353 Å, β = 90.77 °
K ×4; neighbours 8 O at 2.53–3.46 Å
Na ×2; neighbours 5 O at 2.18–2.51 Å
Na ×2; neighbours 5 O at 2.21–2.51 Å
Pr ×4; neighbours 8 O at 2.38–3.14 Å
Mg ×2; neighbours 3 O at 1.83–1.91 Å
Nb ×2; neighbours 5 O at 1.92–2.31 Å
Nb ×2; neighbours 5 O at 1.86–2.01 Å
O ×4; neighbours 1 Nb at 1.95 Å, 1 Na at 2.49 Å, 2 Pr at 2.53 Å, 2 K at 2.99–3.46 Å
O ×2; neighbours 1 Nb at 1.92 Å, 1 Na at 2.18 Å, 2 Pr at 2.44 Å
O ×2; neighbours 1 Nb at 1.86 Å, 1 Na at 2.26 Å, 2 K at 2.53 Å, 2 Pr at 3.14 Å
O ×4; neighbours 1 Nb at 1.96 Å, 1 Na at 2.42 Å, 2 Pr at 2.46–2.52 Å, 1 K at 3.36 Å
O ×2; neighbours 1 Nb at 2.01 Å, 1 Na at 2.21 Å, 2 Pr at 2.38 Å
O ×2; neighbours 1 Mg at 1.91 Å, 1 Nb at 1.91 Å, 1 Na at 2.51 Å, 4 K at 2.86–3.30 Å
O ×2; neighbours 1 Mg at 1.83 Å, 1 Nb at 2.19 Å, 1 Na at 2.51 Å, 4 K at 2.58–3.45 Å
O ×2; neighbours 1 Mg at 1.86 Å, 1 Nb at 2.31 Å, 1 Na at 2.37 Å, 2 Pr at 2.44 Å
Volume 288.1 Å³ per formula unit, formation energy -1143 kcal/mol

---

### Nb3SbP6O24
Space group R3 (No. 146), 102 atoms in the conventional cell
Cell: a = 8.688 Å, c = 22.092 Å
Nb ×3; neighbours 6 O at 1.96–1.97 Å
Nb ×3; neighbours 6 O at 1.94–1.96 Å
Nb ×3; neighbours 6 O at 1.93–1.99 Å
Sb ×3; neighbours 6 O at 2.17–2.29 Å
P ×9; neighbours 4 O at 1.50–1.55 Å
P ×9; neighbours 4 O at 1.48–1.55 Å
O ×9; neighbours 1 P at 1.53 Å, 1 Nb at 1.94 Å
O ×9; neighbours 1 P at 1.55 Å, 1 Nb at 1.96 Å
O ×9; neighbours 1 P at 1.55 Å, 1 Nb at 1.96 Å
O ×9; neighbours 1 P at 1.50 Å, 1 Sb at 2.17 Å
O ×9; neighbours 1 P at 1.54 Å, 1 Nb at 1.97 Å
O ×9; neighbours 1 P at 1.48 Å, 1 Sb at 2.29 Å
O ×9; neighbours 1 P at 1.55 Å, 1 Nb at 1.93 Å
O ×9; neighbours 1 P at 1.54 Å, 1 Nb at 1.99 Å
Volume 481.4 Å³ per formula unit, formation energy -1975 kcal/mol

---

### LiTi8O13
Space group R-3 (No. 148), 66 atoms in the conventional cell
Cell: a = 7.723 Å, c = 13.881 Å
Li ×3
Ti ×18; neighbours 6 O at 1.95–2.09 Å, 2 Ti at 2.81 Å
Ti ×6; neighbours 6 O at 1.88–2.09 Å
O ×18; neighbours 4 Ti at 2.03–2.09 Å
O ×18; neighbours 3 Ti at 1.88–2.05 Å
O ×3; neighbours 6 Ti at 2.04 Å
Volume 239.0 Å³ per formula unit, formation energy -1544 kcal/mol

---

### KGdP4O12
Space group P2_1/c (No. 14), 72 atoms in the conventional cell
Cell: a = 10.314 Å, b = 8.943 Å, c = 12.699 Å, β = 125.68 °
K ×4; neighbours 10 O at 2.73–3.38 Å
Gd ×4; neighbours 8 O at 2.31–2.46 Å
P ×4; neighbours 4 O at 1.48–1.60 Å
P ×4; neighbours 4 O at 1.48–1.60 Å
P ×4; neighbours 4 O at 1.48–1.60 Å
P ×4; neighbours 4 O at 1.48–1.60 Å
O ×4; neighbours 1 P at 1.48 Å, 1 Gd at 2.41 Å, 1 K at 2.83 Å
O ×4; neighbours 1 P at 1.48 Å, 1 Gd at 2.37 Å, 1 K at 2.73 Å
O ×4; neighbours 2 P at 1.58 Å, 1 K at 3.38 Å
O ×4; neighbours 1 P at 1.48 Å, 1 Gd at 2.36 Å, 1 K at 3.04 Å
O ×4; neighbours 1 P at 1.48 Å, 1 Gd at 2.31 Å
O ×4; neighbours 1 P at 1.48 Å, 1 Gd at 2.39 Å, 2 K at 3.22–3.28 Å
O ×4; neighbours 2 P at 1.60 Å, 1 K at 3.15 Å
O ×4; neighbours 1 P at 1.49 Å, 1 Gd at 2.46 Å, 1 K at 2.94 Å
O ×4; neighbours 2 P at 1.60 Å
O ×4; neighbours 1 P at 1.48 Å, 1 Gd at 2.38 Å
O ×4; neighbours 1 P at 1.48 Å, 1 Gd at 2.38 Å, 1 K at 2.81 Å
O ×4; neighbours 2 P at 1.60 Å, 1 K at 3.33 Å
Volume 237.8 Å³ per formula unit, formation energy -1154 kcal/mol

---

### Li3AlB2O6
Space group P-1 (No. 2), 24 atoms in the conventional cell
Cell: a = 4.856 Å, b = 6.134 Å, c = 7.851 Å, α = 74.63 °, β = 89.24 °, γ = 89.48 °
Li ×2; neighbours 4 O at 1.89–1.98 Å
Li ×2; neighbours 4 O at 1.93–2.02 Å
Li ×2; neighbours 4 O at 1.86–2.22 Å
Al ×2; neighbours 4 O at 1.73–1.79 Å
B ×2; neighbours 3 O at 1.34–1.39 Å
B ×2; neighbours 3 O at 1.33–1.41 Å
O ×2; neighbours 1 B at 1.34 Å, 3 Li at 1.86–2.02 Å
O ×2; neighbours 1 B at 1.41 Å, 1 Al at 1.79 Å, 2 Li at 1.98–2.01 Å
O ×2; neighbours 1 B at 1.33 Å, 3 Li at 1.90–1.95 Å
O ×2; neighbours 1 B at 1.39 Å, 1 Al at 1.73 Å, 1 Li at 1.95 Å
O ×2; neighbours 1 B at 1.40 Å, 1 Al at 1.77 Å, 2 Li at 1.93–2.22 Å
O ×2; neighbours 1 B at 1.39 Å, 1 Al at 1.74 Å, 1 Li at 1.89 Å
Volume 112.7 Å³ per formula unit, formation energy -778 kcal/mol

---

### Hf3Ni
Space group P2_1/m (No. 11), 8 atoms in the conventional cell
Cell: a = 5.687 Å, b = 4.599 Å, c = 6.103 Å, β = 105.66 °
Hf ×2; neighbours 4 Ni at 2.59–3.52 Å, 11 Hf at 3.03–4.25 Å
Hf ×2; neighbours 3 Ni at 2.65–3.02 Å, 12 Hf at 3.01–4.11 Å
Hf ×2; neighbours 4 Ni at 2.55–3.37 Å, 11 Hf at 2.90–4.25 Å
Ni ×2; neighbours 11 Hf at 2.55–3.52 Å
Volume 76.9 Å³ per formula unit, formation energy -19 kcal/mol